ESi7N10 in Pc (No. 7): E = V, Cr, Mn, Fe, Co, Ni and Zn (calculated, ±5 kJ/mol per atom)

| compound | a (Å) | b (Å) | c (Å) | β (°) | volume per formula unit (Å³) | energy of formation (kJ/mol) |
| --- | --- | --- | --- | --- | --- | --- |
| VSi7N10 | 6.665 | 6.821 | 9.626 | 105.8 | 210.6 | -1752 |
| CrSi7N10 | 6.662 | 6.830 | 9.619 | 104.9 | 211.5 | -1730 |
| MnSi7N10 | 6.680 | 6.805 | 9.617 | 105.1 | 211.1 | -1809 |
| FeSi7N10 | 6.639 | 6.829 | 9.615 | 104.5 | 211.0 | -1678 |
| CoSi7N10 | 6.624 | 6.837 | 9.620 | 104.8 | 210.7 | -1628 |
| NiSi7N10 | 6.618 | 6.845 | 9.626 | 105.2 | 210.4 | -1611 |
| ZnSi7N10 | 6.626 | 6.833 | 9.615 | 104.4 | 210.9 | -1726 |

Mixtures of solids and their lowest-energy products at 0 K

Si3N4 + DyN: no products of lower energy found

PrBr3 + MnBr2: no products of lower energy found

MSi3N5 in P2_12_12_1 (No. 19): M = La, Ce, Pr and Nd (±1.2 kcal/mol per atom)

- LaSi3N5: a 4.802 Å, b 7.832 Å, c 11.218 Å, volume per formula unit 105.5 Å³, M–N distance 2.44 Å, energy of formation −294 kcal/mol
- CeSi3N5: a 4.777 Å, b 7.809 Å, c 11.180 Å, volume per formula unit 104.3 Å³, M–N distance 2.41 Å, energy of formation −292 kcal/mol
- PrSi3N5: a 4.763 Å, b 7.797 Å, c 11.166 Å, volume per formula unit 103.7 Å³, M–N distance 2.39 Å, energy of formation −289 kcal/mol
- NdSi3N5: a 4.752 Å, b 7.787 Å, c 11.149 Å, volume per formula unit 103.1 Å³, M–N distance 2.38 Å, energy of formation −289 kcal/mol